DyBO3 polymorphs (computed, machine-learned potential, ±3 kJ/mol)

1) P-1, 50.7 Å³ per formula unit, energy above the lowest 6.5 kJ/mol; a = 7.197 Å, b = 8.949 Å, c = 9.815 Å, α = 81.4 °, β = 85.8 °, γ = 76.9 °
   Dy: 8 to 10 O at 2.18–3.07 Å
   B: 3 to 4 O at 1.35–1.54 Å
   O: 1 to 2 B at 1.35–1.54 Å, 2 to 4 Dy at 2.18–3.07 Å

2) Ama2, 59.1 Å³ per formula unit, energy above the lowest 29.7 kJ/mol; a = 8.515 Å, b = 6.497 Å, c = 4.272 Å
   Dy: 8 O at 2.24–2.78 Å
   B: 3 O at 1.37–1.38 Å
   O: 1 B at 1.37–1.38 Å, 2 to 3 Dy at 2.24–2.78 Å

3) P-1, 55.4 Å³ per formula unit, energy above the lowest 0.0 kJ/mol; a = 6.123 Å, b = 6.354 Å, c = 6.362 Å, α = 92.8 °, β = 107.7 °, γ = 108.0 °
   Dy: 8 to 9 O at 2.21–3.18 Å
   B: 3 O at 1.35–1.40 Å
   O: 1 B at 1.35–1.40 Å, 2 to 3 Dy at 2.21–3.18 Å


Relaxed crystal structure (±0.05 eV/atom)

DyCrB4
Space group Pbam (No. 55), 24 atoms in the conventional cell
Cell: a = 5.913 Å, b = 11.433 Å, c = 3.434 Å
Dy ×4; neighbours 14 B at 2.60–2.73 Å, 4 Cr at 3.04–3.07 Å, 5 Dy at 3.43–3.75 Å
Cr ×4; neighbours 10 B at 2.25–2.31 Å, 3 Cr at 2.34–3.43 Å, 4 Dy at 3.04–3.07 Å
B ×4; neighbours 3 B at 1.80–1.82 Å, 2 Cr at 2.29 Å, 4 Dy at 2.68–2.71 Å
B ×4; neighbours 3 B at 1.73–1.80 Å, 2 Cr at 2.29 Å, 4 Dy at 2.68–2.71 Å
B ×4; neighbours 3 B at 1.72–1.74 Å, 4 Cr at 2.25 Å, 2 Dy at 2.60 Å
B ×4; neighbours 3 B at 1.74–1.82 Å, 2 Cr at 2.31 Å, 4 Dy at 2.64–2.73 Å
Volume 58.0 Å³ per formula unit, formation energy -0.698 eV/atom


### Dy4CoB13
Space group P4/mnc (No. 128), 36 atoms in the conventional cell
Cell: a = 7.286 Å, c = 6.864 Å
Dy ×8 at 0.1846 0.6808 0.5000; neighbours 15 B at 2.56–2.90 Å, 1 Co at 2.69 Å, 7 Dy at 3.43–3.80 Å
Co ×2 at 0.0000 0.0000 0.5000; neighbours 8 B at 2.16 Å, 4 Dy at 2.69 Å
B ×2 at 0.0000 0.0000 0.0000; neighbours 4 Dy at 2.65 Å
B ×8 at 0.4093 0.9093 0.2500; neighbours 3 B at 1.78–1.87 Å, 6 Dy at 2.71–2.90 Å
B ×16 at 0.0393 0.1702 0.2465; neighbours 3 B at 1.78–1.80 Å, 1 Co at 2.16 Å, 4 Dy at 2.56–2.68 Å
Volume 182.2 Å³ per formula unit, formation energy -0.526 eV/atom
Same arrangement of atoms: Y4CoB13, Tb4NiB13, Tb4CoB13, Tm4CoB13


Ba2MgCu4DyO8 polymorphs (±10 kJ/mol)

A) Pmm2, 233.1 Å³ per formula unit, relative energy 292.3 kJ/mol
   Ba: 6 to 10 O at 2.64–3.09 Å
   Dy: 8 O at 2.30–2.56 Å
   Mg: 3 O at 1.86–1.99 Å
   Cu: 4 to 5 O at 1.87–2.17 Å
   O: 1 to 3 Cu at 1.87–2.17 Å, 0 to 4 Ba at 2.64–3.09 Å, 0 to 2 Mg at 1.86–1.99 Å, 0 to 2 Dy at 2.30–2.56 Å
B) Pm, 221.3 Å³ per formula unit, relative energy 0.0 kJ/mol
   Ba: 8 to 10 O at 2.71–3.36 Å
   Dy: 8 O at 2.36–2.41 Å
   Mg: 4 O at 1.98–2.08 Å
   Cu: 2 to 5 O at 1.79–2.41 Å
   O: 1 to 2 Cu at 1.79–2.41 Å, 0 to 2 Mg at 1.98–2.08 Å, 0 to 4 Ba at 2.71–3.36 Å, 0 to 2 Dy at 2.36–2.41 Å


BaCoDy2O5 polymorphs (±1.4 kcal/mol)

A) P2_1/c, 123.2 Å³ per formula unit, energy above the lowest 0.0 kcal/mol; a = 5.698 Å, b = 12.279 Å, c = 9.048 Å, β = 128.8 °
   Ba: 11 O at 2.70–3.27 Å
   Dy: 7 O at 2.28–2.39 Å
   Co: 5 O at 2.00–2.16 Å
   O: 1 Co at 2.00–2.16 Å, 2 to 3 Dy at 2.28–2.39 Å, 2 to 3 Ba at 2.70–3.27 Å
B) Immm, 123.2 Å³ per formula unit, energy above the lowest 2.5 kcal/mol; a = 3.741 Å, b = 5.753 Å, c = 11.447 Å
   Ba: 10 O at 2.88–2.94 Å
   Dy: 7 O at 2.24–2.41 Å
   Co: 6 O at 1.87–2.21 Å
   O: 1 to 2 Co at 1.87–2.21 Å, 2 to 3 Dy at 2.24–2.41 Å, 2 Ba at 2.88–2.94 Å


Relaxed crystal structures (±0.05 eV/atom)

### KLaDyBiO6
Space group F-43m (No. 216), 40 atoms in the conventional cell
Cell: a = 8.431 Å
K ×4 at 0.2500 0.2500 0.2500; neighbours 12 O at 2.98 Å
La ×4 at 0.2500 0.2500 0.7500; neighbours 12 O at 2.98 Å
Dy ×4 at 0.5000 0.5000 0.0000; neighbours 6 O at 2.17 Å
Bi ×4 at 0.0000 0.5000 0.0000; neighbours 6 O at 2.04 Å
O ×24 at 0.7425 0.0000 0.0000; neighbours 1 Bi at 2.04 Å, 1 Dy at 2.17 Å, 2 La at 2.98 Å, 2 K at 2.98 Å
Volume 149.8 Å³ per formula unit, formation energy -2.421 eV/atom
Same arrangement of atoms: KSrCeMnO6, SrEuTiSnO6, NaEuZrSbO6, SrCaEuBiO6

### KTbNdSbO6
Space group P1 (No. 1), 10 atoms in the conventional cell
Cell: a = 5.754 Å, b = 5.772 Å, c = 5.781 Å, α = 90.37 °, β = 119.34 °, γ = 118.99 °
K ×1 at 0.4943 0.7446 0.2463; neighbours 12 O at 2.58–3.30 Å
Tb ×1 at 0.0002 0.4977 0.5025; neighbours 6 O at 2.22–2.30 Å
Nd ×1 at 0.4997 0.2265 0.7760; neighbours 7 O at 2.38–3.33 Å
Sb ×1 at 0.0003 0.9991 1.0000; neighbours 6 O at 1.97–2.00 Å
O ×1 at 0.9681 0.2824 0.8139; neighbours 1 Sb at 2.00 Å, 1 Tb at 2.23 Å, 2 Nd at 2.45–3.33 Å, 2 K at 2.68–3.28 Å
O ×1 at 0.9409 0.6782 0.1417; neighbours 1 Sb at 1.97 Å, 1 Tb at 2.29 Å, 1 Nd at 2.44 Å, 2 K at 2.75–3.10 Å
O ×1 at 0.4725 0.2113 0.1810; neighbours 1 Sb at 1.99 Å, 1 Tb at 2.23 Å, 1 Nd at 2.42 Å, 2 K at 2.78–3.03 Å
O ×1 at 0.5289 0.8223 0.7921; neighbours 1 Sb at 1.99 Å, 1 Tb at 2.24 Å, 1 Nd at 2.42 Å, 2 K at 2.75–3.08 Å
O ×1 at 0.9897 0.8209 0.6998; neighbours 1 Sb at 1.97 Å, 1 Tb at 2.22 Å, 1 Nd at 2.52 Å, 2 K at 2.58–3.30 Å
O ×1 at 0.1054 0.2169 0.3468; neighbours 1 Sb at 2.00 Å, 1 Tb at 2.30 Å, 1 Nd at 2.38 Å, 2 K at 2.97–3.05 Å
Volume 138.7 Å³ per formula unit, formation energy -2.833 eV/atom

### SmCu4Al
Space group P-6m2 (No. 187), 6 atoms in the conventional cell
Cell: a = 5.190 Å, c = 4.037 Å
Sm ×1 at 0.3333 0.6667 0.5000; neighbours 15 Cu at 3.00–3.29 Å, 3 Al at 3.00 Å, 2 Sm at 4.04 Å
Al ×1 at 0.6667 0.3333 0.5000; neighbours 9 Cu at 2.52–3.00 Å, 3 Sm at 3.00 Å
Cu ×1 at 0.0000 0.0000 0.5000; neighbours 6 Cu at 2.51 Å, 3 Sm at 3.00 Å, 3 Al at 3.00 Å
Cu ×3 at 0.3315 0.1657 0.0000; neighbours 6 Cu at 2.51–2.61 Å, 2 Al at 2.52 Å, 4 Sm at 3.29 Å
Volume 94.2 Å³ per formula unit, formation energy -0.234 eV/atom
Same arrangement of atoms: TbNi4Al, TmCu4Al, PrCu4Al, DyNi4Al

### LiBaBS3
Space group P2_1/c (No. 14), 24 atoms in the conventional cell
Cell: a = 7.502 Å, b = 8.635 Å, c = 8.618 Å, β = 115.91 °
Ba ×4 at 0.8117 0.1324 0.1886; neighbours 9 S at 3.15–3.45 Å
Li ×4 at 0.3839 0.0740 0.2919; neighbours 5 S at 2.40–2.91 Å
B ×4 at 0.7298 0.8411 0.4211; neighbours 3 S at 1.81–1.83 Å
S ×4 at 0.1154 0.1699 0.0084; neighbours 1 B at 1.81 Å, 1 Li at 2.53 Å, 3 Ba at 3.20–3.29 Å
S ×4 at 0.5136 0.8438 0.2100; neighbours 1 B at 1.83 Å, 2 Li at 2.45 Å, 3 Ba at 3.24–3.45 Å
S ×4 at 0.2124 0.9824 0.4520; neighbours 1 B at 1.82 Å, 2 Li at 2.40–2.91 Å, 3 Ba at 3.15–3.33 Å
Volume 125.5 Å³ per formula unit, formation energy -1.526 eV/atom


SrCaDyBiO6 polymorphs (±6 kJ/mol)

1) P1, 142.6 Å³ per formula unit, relative energy 0.0 kJ/mol; a = 8.269 Å, b = 8.279 Å, c = 8.335 Å, α = 90.2 °, β = 90.1 °, γ = 90.2 °
   Sr: 8 to 10 O at 2.43–3.33 Å
   Ca: 6 to 8 O at 2.30–3.12 Å
   Dy: 6 O at 2.20–2.28 Å
   Bi: 6 O at 2.06–2.11 Å
   O: 1 Bi at 2.06–2.11 Å, 1 Dy at 2.20–2.28 Å, 0 to 2 Ca at 2.30–3.12 Å, 1 to 3 Sr at 2.43–3.33 Å
2) F-43m, 149.6 Å³ per formula unit, relative energy 150.7 kJ/mol; a = 8.427 Å
   Sr: 12 O at 2.98 Å
   Ca: 12 O at 2.98 Å
   Dy: 6 O at 2.17 Å
   Bi: 6 O at 2.04 Å
   O: 1 Bi at 2.04 Å, 1 Dy at 2.17 Å, 2 Sr at 2.98 Å, 2 Ca at 2.98 Å
3) Cm, 143.2 Å³ per formula unit, relative energy 9.1 kJ/mol; a = 10.063 Å, b = 5.906 Å, c = 5.863 Å, β = 124.7 °
   Sr: 9 O at 2.44–3.28 Å
   Ca: 7 O at 2.38–3.05 Å
   Dy: 6 O at 2.22–2.28 Å
   Bi: 6 O at 2.07–2.10 Å
   O: 1 Bi at 2.07–2.10 Å, 1 Dy at 2.22–2.28 Å, 1 to 2 Sr at 2.44–3.28 Å, 1 to 2 Ca at 2.38–3.05 Å


KLaDyBiO6 polymorphs (±1.5 kcal/mol)

A) F-43m, 149.8 Å³ per formula unit, energy above the lowest 36.7 kcal/mol; a = 8.431 Å
   K: 12 O at 2.98 Å
   La: 12 O at 2.98 Å
   Dy: 6 O at 2.17 Å
   Bi: 6 O at 2.04 Å
   O: 1 Bi at 2.04 Å, 1 Dy at 2.17 Å, 2 La at 2.98 Å, 2 K at 2.98 Å

B) P2/c, 148.9 Å³ per formula unit, energy above the lowest 0.0 kcal/mol; a = 8.465 Å, b = 8.302 Å, c = 11.959 Å, β = 134.9 °
   K: 12 O at 2.73–3.53 Å
   La: 8 O at 2.42–2.98 Å
   Dy: 6 O at 2.21–2.24 Å
   Bi: 6 O at 2.07–2.12 Å
   O: 1 Bi at 2.07–2.12 Å, 1 Dy at 2.21–2.24 Å, 1 to 2 La at 2.42–2.98 Å, 2 K at 2.73–3.53 Å


Relaxed crystal structures (±0.03 eV per atom)

DyBi3O6
Space group R-3 (No. 148), 60 atoms in the conventional cell
Cell: a = 10.425 Å, c = 11.003 Å
Dy ×3 at 0.0000 0.0000 0.0000; neighbours 6 O at 2.26 Å
Dy ×3 at 0.0000 0.0000 0.5000; neighbours 6 O at 2.27 Å
Bi ×18 at 0.7966 0.7447 0.2926; neighbours 5 O at 2.10–2.79 Å
O ×18 at 0.4830 0.8716 0.5581; neighbours 2 Bi at 2.10–2.38 Å, 1 Dy at 2.26 Å
O ×18 at 0.8280 0.9804 0.3629; neighbours 3 Bi at 2.16–2.79 Å, 1 Dy at 2.27 Å
Volume 172.6 Å³ per formula unit, formation energy -17.93 eV per formula unit
Same arrangement of atoms: ErBi3O6, YBi3O6

Dy2Bi7O14
Space group P1 (No. 1), 23 atoms in the conventional cell
Cell: a = 3.976 Å, b = 10.004 Å, c = 10.396 Å, α = 65.38 °, β = 79.43 °, γ = 87.38 °
Dy ×1 at 0.9897 0.0067 0.9943; neighbours 8 O at 2.33–2.56 Å
Dy ×1 at 0.6305 0.0329 0.6695; neighbours 6 O at 2.22–2.31 Å
Bi ×1 at 0.3985 0.3198 0.9820; neighbours 6 O at 2.11–2.76 Å
Bi ×1 at 0.1369 0.6743 0.6829; neighbours 4 O at 2.07–2.59 Å
Bi ×1 at 0.1523 0.3429 0.6463; neighbours 5 O at 2.14–2.53 Å
Bi ×1 at 0.8760 0.6849 0.3507; neighbours 4 O at 2.12–2.31 Å
Bi ×1 at 0.4113 0.9900 0.3461; neighbours 7 O at 2.12–2.82 Å
Bi ×1 at 0.8188 0.3360 0.3183; neighbours 5 O at 2.04–2.46 Å
Bi ×1 at 0.4742 0.6779 0.0197; neighbours 5 O at 2.08–2.82 Å
O ×1 at 0.5543 0.9046 0.9152; neighbours 1 Bi at 2.08 Å, 3 Dy at 2.30–2.56 Å
O ×1 at 0.1377 0.6674 0.8896; neighbours 3 Bi at 2.10–2.75 Å
O ×1 at 0.0435 0.2651 0.8754; neighbours 3 Bi at 2.14–2.73 Å, 1 Dy at 2.36 Å
O ×1 at 0.4334 0.8753 0.5866; neighbours 2 Bi at 2.13–2.29 Å, 1 Dy at 2.31 Å
O ×1 at 0.4984 0.5158 0.6962; neighbours 3 Bi at 2.07–2.76 Å
O ×1 at 0.6515 0.2809 0.5759; neighbours 3 Bi at 2.14–2.46 Å, 1 Dy at 2.25 Å
O ×1 at 0.1024 0.0940 0.7335; neighbours 3 Dy at 2.22–2.44 Å, 1 Bi at 2.27 Å
O ×1 at 0.8749 0.9180 0.2609; neighbours 3 Bi at 2.12–2.69 Å, 1 Dy at 2.49 Å
O ×1 at 0.3213 0.7467 0.4092; neighbours 4 Bi at 2.17–2.59 Å
O ×1 at 0.7984 0.1119 0.4263; neighbours 3 Bi at 2.04–2.82 Å, 1 Dy at 2.29 Å
O ×1 at 0.0166 0.7441 0.1262; neighbours 3 Bi at 2.12–2.82 Å, 1 Dy at 2.41 Å
O ×1 at 0.3119 0.4199 0.3088; neighbours 2 Bi at 2.14 Å
O ×1 at 0.9123 0.3008 0.1300; neighbours 3 Bi at 2.09–2.73 Å
O ×1 at 0.4550 0.0903 0.0564; neighbours 2 Bi at 2.11–2.72 Å, 2 Dy at 2.33–2.36 Å
Volume 369.3 Å³ per formula unit, formation energy -39.10 eV per formula unit

DyBiRu2O7
Space group Imma (No. 74), 44 atoms in the conventional cell
Cell: a = 7.167 Å, b = 7.235 Å, c = 10.200 Å
Dy ×4 at 0.0000 0.0000 0.0000; neighbours 8 O at 2.17–2.47 Å
Bi ×4 at 0.7500 0.7500 0.2500; neighbours 8 O at 2.25–2.50 Å
Ru ×4 at 0.7500 0.7500 0.7500; neighbours 6 O at 1.99 Å
Ru ×4 at 0.0000 0.0000 0.5000; neighbours 6 O at 1.98 Å
O ×4 at 0.0000 0.2500 0.8829; neighbours 2 Dy at 2.17 Å, 2 Bi at 2.25 Å
O ×16 at 0.7084 0.9568 0.8757; neighbours 2 Ru at 1.98 Å, 1 Dy at 2.46 Å, 1 Bi at 2.50 Å
O ×4 at 0.0000 0.2500 0.1646; neighbours 2 Ru at 1.99 Å, 2 Dy at 2.47 Å
O ×4 at 0.5000 0.7500 0.0793; neighbours 2 Ru at 1.98 Å, 2 Bi at 2.50 Å
Volume 132.2 Å³ per formula unit, formation energy -19.17 eV per formula unit

Dy3BiRu4O14
Space group R-3m (No. 166), 66 atoms in the conventional cell
Cell: a = 7.197 Å, c = 17.497 Å
Dy ×9 at 0.0000 0.5000 0.5000; neighbours 8 O at 2.18–2.45 Å
Bi ×3 at 0.3333 0.6667 0.6667; neighbours 8 O at 2.26–2.48 Å
Ru ×3 at 0.0000 0.0000 0.5000; neighbours 6 O at 2.00 Å
Ru ×9 at 0.3333 0.1667 0.6667; neighbours 6 O at 1.99 Å
O ×18 at 0.1407 0.2813 0.4454; neighbours 2 Ru at 1.99 Å, 2 Dy at 2.45 Å
O ×18 at 0.8619 0.7238 0.3049; neighbours 2 Ru at 1.99 Å, 1 Dy at 2.44 Å, 1 Bi at 2.48 Å
O ×6 at 0.0000 0.0000 0.8709; neighbours 3 Dy at 2.18 Å, 1 Bi at 2.26 Å
Volume 261.6 Å³ per formula unit, formation energy -45.41 eV per formula unit
Same arrangement of atoms: Y3BiRu4O14, Sm3BiRu4O14, Lu3BiRu4O14, Nd3BiRu4O14